Mixtures of solids and their lowest-energy products at 0 K (calculated, from a machine-learned potential)

YF3 + SmF3: no products of lower energy found

Ga2O3 + H2O → 2 GaHO2
Formation energies (kJ/mol): Ga2O3 −1099; H2O −323; GaHO2 −720.
ΔE = 2×(−720) − 1×(−1099) − 1×(−323) = −18 ± 20 kJ/mol

SnBr4 + EuBr3: no products of lower energy found

2 AsCl5 + 5 Sn → 2 As + 5 SnCl2
Formation energies (kJ/mol): AsCl5 −342; Sn 0; As 0; SnCl2 −334.
ΔE = 2×(0) + 5×(−334) − 2×(−342) − 5×(0) = −986 ± 30 kJ/mol